## Relaxed crystal structure (computed, ±0.05 eV per atom)

### Li2MnVH2P2O10
Space group P-1 (No. 2), 54 atoms in the conventional cell
Cell: a = 5.357 Å, b = 9.843 Å, c = 10.115 Å, α = 79.32 °, β = 83.55 °, γ = 79.85 °
Li ×2; neighbours 5 O at 1.97–2.13 Å
Li ×2; neighbours 5 O at 1.95–2.17 Å
Li ×2; neighbours 5 O at 1.96–2.10 Å
Mn ×2; neighbours 6 O at 1.90–2.17 Å
Mn ×1; neighbours 6 O at 1.91–2.13 Å
V ×2; neighbours 6 O at 1.97–2.04 Å
V ×1; neighbours 6 O at 1.95–2.04 Å
P ×2; neighbours 4 O at 1.52–1.55 Å
P ×2; neighbours 4 O at 1.52–1.54 Å
P ×2; neighbours 4 O at 1.53–1.54 Å
H ×2; neighbours 1 O at 0.98 Å
H ×2; neighbours 1 O at 0.98 Å
H ×2; neighbours 1 O at 0.98 Å
O ×2; neighbours 1 P at 1.54 Å, 1 V at 1.95 Å, 1 Li at 2.07 Å
O ×2; neighbours 1 P at 1.53 Å, 2 Li at 1.95–2.05 Å, 1 Mn at 2.16 Å
O ×2; neighbours 1 P at 1.54 Å, 1 V at 1.97 Å, 1 Li at 2.05 Å
O ×2; neighbours 1 P at 1.53 Å, 1 V at 2.04 Å
O ×2; neighbours 1 P at 1.52 Å, 1 Mn at 2.13 Å
O ×2; neighbours 1 P at 1.55 Å, 1 Mn at 1.91 Å, 1 Li at 2.04 Å
O ×2; neighbours 1 H at 0.98 Å, 1 Li at 1.96 Å, 2 V at 2.01 Å
O ×2; neighbours 1 P at 1.54 Å, 2 Li at 2.03–2.10 Å, 1 V at 2.04 Å
O ×2; neighbours 1 P at 1.52 Å, 2 Li at 1.97–2.08 Å, 1 Mn at 2.17 Å
O ×2; neighbours 1 P at 1.54 Å, 1 Mn at 1.90 Å, 1 Li at 2.17 Å
O ×2; neighbours 1 H at 0.98 Å, 1 Mn at 1.94 Å, 1 Li at 2.02 Å, 1 V at 2.04 Å
O ×2; neighbours 1 P at 1.54 Å, 1 Mn at 1.90 Å, 1 Li at 2.13 Å
O ×2; neighbours 1 H at 0.98 Å, 2 Mn at 1.95–2.00 Å, 1 Li at 2.00 Å
O ×2; neighbours 1 P at 1.53 Å, 1 V at 2.02 Å
O ×2; neighbours 1 P at 1.54 Å, 1 V at 1.98 Å, 1 Li at 2.12 Å
Volume 171.4 Å³ per formula unit, formation energy -42.00 eV per formula unit